## Relaxed crystal structures (computed, ±0.05 eV per atom)

KBiZrGeO6
Space group R3m (No. 160), 30 atoms in the conventional cell
Cell: a = 5.543 Å, c = 14.235 Å
K ×3 at 0.3333 0.6667 0.9122; neighbours 12 O at 2.77–2.95 Å
Zr ×3 at 0.6667 0.3333 0.8227; neighbours 6 O at 1.97–2.24 Å
Ge ×3 at 0.3333 0.6667 0.6713; neighbours 6 O at 1.89–1.91 Å
Bi ×3 at 0.0000 0.0000 0.7085; neighbours 9 O at 2.20–2.83 Å
O ×9 at 0.8313 0.6625 0.9341; neighbours 1 Ge at 1.91 Å, 1 Bi at 2.20 Å, 1 Zr at 2.24 Å, 2 K at 2.79 Å
O ×9 at 0.4919 0.9838 0.7496; neighbours 1 Ge at 1.89 Å, 1 Zr at 1.97 Å, 2 K at 2.77–2.95 Å, 2 Bi at 2.83 Å
Volume 126.3 Å³ per formula unit, formation energy -23.06 eV per formula unit

---

MgBi2GeO6
Space group C2 (No. 5), 20 atoms in the conventional cell
Cell: a = 9.357 Å, b = 5.619 Å, c = 5.581 Å, β = 125.37 °
Mg ×2 at 0.5000 0.4821 0.5000; neighbours 6 O at 1.99–2.22 Å
Ge ×2 at 0.5000 0.0003 0.0000; neighbours 6 O at 1.86–1.96 Å
Bi ×4 at 0.2488 0.9241 0.2305; neighbours 8 O at 2.19–2.90 Å
O ×4 at 0.5405 0.2613 0.8136; neighbours 1 Ge at 1.96 Å, 1 Mg at 1.99 Å, 3 Bi at 2.19–2.85 Å
O ×4 at 0.4638 0.7821 0.2107; neighbours 1 Ge at 1.86 Å, 1 Mg at 2.22 Å, 3 Bi at 2.23–2.90 Å
O ×4 at 0.7594 0.5411 0.7001; neighbours 1 Ge at 1.89 Å, 1 Mg at 2.03 Å, 2 Bi at 2.20–2.65 Å
Volume 119.7 Å³ per formula unit, formation energy -18.14 eV per formula unit

---

Bi3Ge6N11
Space group Pc (No. 7), 40 atoms in the conventional cell
Cell: a = 5.075 Å, b = 10.493 Å, c = 10.692 Å, β = 92.79 °
Ge ×2 at 0.5418 0.1735 0.2854; neighbours 4 N at 1.83–1.87 Å
Ge ×2 at 0.5199 0.3284 0.7075; neighbours 4 N at 1.81–1.87 Å
Ge ×2 at 0.5304 0.0384 0.5702; neighbours 4 N at 1.85–1.87 Å
Ge ×2 at 0.5359 0.4625 0.4221; neighbours 4 N at 1.82–1.88 Å
Ge ×2 at 0.0332 0.6424 0.3787; neighbours 4 N at 1.79–1.87 Å
Ge ×2 at 0.0376 0.8713 0.6146; neighbours 4 N at 1.81–1.85 Å
Bi ×2 at 0.0178 0.0420 0.8532; neighbours 5 N at 2.25–2.93 Å
Bi ×2 at 0.0159 0.3984 0.2268; neighbours 3 N at 2.18–2.33 Å
Bi ×2 at 0.9679 0.2638 0.5477; neighbours 6 N at 2.19–2.98 Å
N ×2 at 0.6441 0.0545 0.4087; neighbours 2 Ge at 1.85–1.87 Å, 1 Bi at 2.25 Å
N ×2 at 0.6627 0.4230 0.5793; neighbours 2 Ge at 1.82–1.87 Å, 1 Bi at 2.31 Å
N ×2 at 0.6693 0.1721 0.6680; neighbours 2 Ge at 1.86 Å, 2 Bi at 2.25–2.93 Å
N ×2 at 0.6592 0.3366 0.3147; neighbours 2 Ge at 1.83–1.88 Å, 2 Bi at 2.18–2.98 Å
N ×2 at 0.1794 0.1933 0.2627; neighbours 2 Ge at 1.84–1.86 Å, 2 Bi at 2.33–2.79 Å
N ×2 at 0.1670 0.3241 0.7237; neighbours 2 Ge at 1.81–1.86 Å, 1 Bi at 2.19 Å
N ×2 at 0.1672 0.0246 0.5576; neighbours 2 Ge at 1.85 Å, 2 Bi at 2.38–2.71 Å
N ×2 at 0.1722 0.4797 0.4114; neighbours 2 Ge at 1.85–1.87 Å, 2 Bi at 2.26–2.91 Å
N ×2 at 0.6799 0.6065 0.3526; neighbours 3 Ge at 1.84 Å
N ×2 at 0.6842 0.8939 0.6435; neighbours 3 Ge at 1.85 Å
N ×2 at 0.0830 0.2171 0.9715; neighbours 2 Ge at 1.79–1.81 Å, 1 Bi at 2.25 Å
Volume 284.3 Å³ per formula unit, formation energy 4.19 eV per formula unit

---

Bi2Ge3O9
Space group P6_3/m (No. 176), 28 atoms in the conventional cell
Cell: a = 6.978 Å, c = 9.768 Å
Ge ×6 at 0.9234 0.2151 0.2500; neighbours 4 O at 1.73–1.77 Å
Bi ×4 at 0.6667 0.3333 0.9728; neighbours 6 O at 2.13–2.72 Å
O ×12 at 0.0810 0.6520 0.8982; neighbours 1 Ge at 1.73 Å, 2 Bi at 2.13–2.72 Å
O ×6 at 0.2663 0.0679 0.7500; neighbours 2 Ge at 1.74–1.77 Å
Volume 205.9 Å³ per formula unit, formation energy -24.01 eV per formula unit

---

Bi7Ge6O22
Space group P1 (No. 1), 35 atoms in the conventional cell
Cell: a = 8.907 Å, b = 8.939 Å, c = 8.999 Å, α = 111.31 °, β = 106.46 °, γ = 108.80 °
Ge ×1 at 0.7696 0.0213 0.8543; neighbours 4 O at 1.72–1.86 Å
Ge ×1 at 0.1228 0.7399 0.3853; neighbours 4 O at 1.73–1.77 Å
Ge ×1 at 0.2554 0.3809 0.6233; neighbours 4 O at 1.71–1.77 Å
Ge ×1 at 0.6258 0.8649 0.2447; neighbours 4 O at 1.73–1.77 Å
Ge ×1 at 0.3814 0.2470 0.1122; neighbours 4 O at 1.73–1.77 Å
Ge ×1 at 0.8461 0.6376 0.7728; neighbours 3 O at 1.77–1.85 Å
Bi ×1 at 0.5216 0.1915 0.4935; neighbours 5 O at 2.10–2.86 Å
Bi ×1 at 0.0159 0.9894 0.1951; neighbours 5 O at 2.08–2.66 Å
Bi ×1 at 0.0203 0.0381 0.6646; neighbours 6 O at 2.15–2.74 Å
Bi ×1 at 0.3025 0.8286 0.8304; neighbours 6 O at 2.13–2.65 Å
Bi ×1 at 0.8249 0.3328 0.2907; neighbours 6 O at 2.10–2.80 Å
Bi ×1 at 0.4898 0.6606 0.4863; neighbours 6 O at 2.10–2.75 Å
Bi ×1 at 0.1798 0.5164 0.0255; neighbours 6 O at 2.12–2.69 Å
O ×1 at 0.5438 0.9143 0.7184; neighbours 1 Ge at 1.72 Å, 2 Bi at 2.24–2.64 Å
O ×1 at 0.3028 0.7192 0.3500; neighbours 1 Ge at 1.77 Å, 2 Bi at 2.10–2.46 Å
O ×1 at 0.4554 0.3876 0.6448; neighbours 1 Ge at 1.71 Å, 1 Bi at 2.16 Å
O ×1 at 0.1652 0.9513 0.3983; neighbours 1 Ge at 1.76 Å, 2 Bi at 2.14–2.86 Å
O ×1 at 0.8317 0.1135 0.0804; neighbours 1 Ge at 1.72 Å, 2 Bi at 2.21–2.46 Å
O ×1 at 0.1118 0.7825 0.5875; neighbours 1 Ge at 1.76 Å, 2 Bi at 2.15–2.60 Å
O ×1 at 0.9457 0.5353 0.2069; neighbours 1 Ge at 1.73 Å, 1 Bi at 2.28 Å
O ×1 at 0.2042 0.0711 0.9035; neighbours 1 Ge at 1.75 Å, 2 Bi at 2.15–2.53 Å
O ×1 at 0.2684 0.5821 0.6323; neighbours 1 Ge at 1.73 Å, 2 Bi at 2.13–2.71 Å
O ×1 at 0.0626 0.2154 0.4196; neighbours 1 Ge at 1.76 Å, 2 Bi at 2.09–2.80 Å
O ×1 at 0.1957 0.3353 0.7795; neighbours 1 Ge at 1.77 Å, 2 Bi at 2.23–2.29 Å
O ×1 at 0.5772 0.2680 0.1017; neighbours 1 Ge at 1.73 Å, 1 Bi at 2.10 Å
O ×1 at 0.7805 0.8241 0.1806; neighbours 1 Ge at 1.73 Å, 1 Bi at 2.08 Å
O ×1 at 0.8252 0.8343 0.7639; neighbours 2 Ge at 1.85 Å, 2 Bi at 2.68–2.75 Å
O ×1 at 0.9085 0.1738 0.8157; neighbours 1 Ge at 1.74 Å, 2 Bi at 2.16–2.69 Å
O ×1 at 0.0711 0.6853 0.8611; neighbours 1 Ge at 1.77 Å, 2 Bi at 2.20–2.68 Å
O ×1 at 0.6643 0.8363 0.4339; neighbours 1 Ge at 1.77 Å, 2 Bi at 2.12–2.74 Å
O ×1 at 0.6535 0.0868 0.3146; neighbours 1 Ge at 1.75 Å, 2 Bi at 2.35 Å
O ×1 at 0.4110 0.7216 0.0605; neighbours 1 Ge at 1.77 Å, 2 Bi at 2.12–2.65 Å
O ×1 at 0.3544 0.4421 0.1702; neighbours 1 Ge at 1.75 Å, 2 Bi at 2.17–2.42 Å
O ×1 at 0.7280 0.4502 0.5504; neighbours 1 Ge at 1.78 Å, 2 Bi at 2.20–2.69 Å
O ×1 at 0.3518 0.1776 0.2667; neighbours 1 Ge at 1.77 Å, 2 Bi at 2.10–2.66 Å
Volume 563.0 Å³ per formula unit, formation energy -52.19 eV per formula unit

---

BiGe2O6
Space group C2 (No. 5), 36 atoms in the conventional cell
Cell: a = 10.111 Å, b = 9.486 Å, c = 5.629 Å, β = 109.73 °
Ge ×4 at 0.6965 0.9188 0.4841; neighbours 4 O at 1.70–1.78 Å
Ge ×4 at 0.3059 0.0793 0.0256; neighbours 4 O at 1.73–1.77 Å
Bi ×2 at 0.5000 0.6274 0.5000; neighbours 6 O at 2.14–2.50 Å
Bi ×2 at 0.5000 0.3842 0.0000; neighbours 6 O at 2.06–2.18 Å
O ×4 at 0.6434 0.0373 0.2326; neighbours 2 Ge at 1.74 Å
O ×4 at 0.3764 0.9726 0.2881; neighbours 2 Ge at 1.73–1.76 Å
O ×4 at 0.6443 0.2569 0.9187; neighbours 1 Ge at 1.76 Å, 1 Bi at 2.06 Å
O ×4 at 0.3526 0.7505 0.6077; neighbours 1 Ge at 1.70 Å, 1 Bi at 2.14 Å
O ×4 at 0.8831 0.9226 0.6261; neighbours 1 Ge at 1.78 Å, 2 Bi at 2.07–2.50 Å
O ×4 at 0.1213 0.0563 0.9209; neighbours 1 Ge at 1.77 Å, 2 Bi at 2.18–2.37 Å
Volume 127.1 Å³ per formula unit, formation energy -13.81 eV per formula unit